Crystal structures (calculated, ±5 kJ/mol per atom)

Ce2NiGe6
Space group Amm2 (No. 38), 18 atoms in the conventional cell
Cell: a = 4.112 Å, b = 4.033 Å, c = 21.697 Å
Ce ×2 at 0.0000 0.0000 0.7790; neighbours 10 Ge at 3.05–3.27 Å, 6 Ce at 4.03–4.15 Å
Ce ×2 at 0.0000 0.5000 0.6119; neighbours 10 Ge at 3.08–3.32 Å, 4 Ni at 3.14 Å, 6 Ce at 4.03–4.15 Å
Ni ×2 at 0.5000 0.0000 0.5541; neighbours 5 Ge at 2.34–2.38 Å, 4 Ce at 3.14 Å
Ge ×2 at 0.0000 0.5000 0.9991; neighbours 2 Ni at 2.38 Å, 5 Ge at 2.46–2.88 Å, 2 Ce at 3.17 Å
Ge ×2 at 0.0000 0.5000 0.8857; neighbours 5 Ge at 2.46–2.88 Å, 2 Ce at 3.07 Å
Ge ×2 at 0.5000 0.0000 0.9985; neighbours 2 Ni at 2.35 Å, 5 Ge at 2.47–2.88 Å, 2 Ce at 3.21 Å
Ge ×2 at 0.5000 0.0000 0.8847; neighbours 5 Ge at 2.47–2.88 Å, 2 Ce at 3.08 Å
Ge ×2 at 0.5000 0.0000 0.6619; neighbours 1 Ni at 2.34 Å, 2 Ge at 2.53 Å, 6 Ce at 3.08–3.27 Å
Ge ×2 at 0.5000 0.5000 0.7322; neighbours 2 Ge at 2.53 Å, 6 Ce at 3.05–3.32 Å
Volume 179.9 Å³ per formula unit, formation energy -532 kJ/mol

Ce5NiGe2
Space group P4/ncc (No. 130), 32 atoms in the conventional cell, origin choice 2
Cell: a = 11.524 Å, c = 6.322 Å
Ce ×16 at 0.8323 0.9595 0.1602; neighbours 2 Ni at 2.97–3.11 Å, 3 Ge at 3.06–3.23 Å, 10 Ce at 3.58–4.46 Å
Ce ×4 at 0.2500 0.7500 0.5000; neighbours 4 Ge at 3.07 Å, 10 Ce at 3.16–4.09 Å
Ni ×4 at 0.7500 0.7500 0.9307; neighbours 8 Ce at 2.97–3.11 Å
Ge ×8 at 0.4113 0.5887 0.2500; neighbours 8 Ce at 3.06–3.23 Å
Volume 209.9 Å³ per formula unit, formation energy -447 kJ/mol

CeNiGe2
Space group Cmcm (No. 63), 16 atoms in the conventional cell
Cell: a = 4.224 Å, b = 16.671 Å, c = 4.181 Å
Ce ×4 at 0.5000 0.1078 0.2500; neighbours 10 Ge at 3.16–3.28 Å, 5 Ni at 3.22–3.51 Å, 6 Ce at 4.16–4.22 Å
Ni ×4 at 0.5000 0.3182 0.2500; neighbours 5 Ge at 2.32–2.40 Å, 5 Ce at 3.22–3.51 Å
Ge ×4 at 0.0000 0.0425 0.7500; neighbours 1 Ni at 2.32 Å, 2 Ge at 2.53 Å, 6 Ce at 3.16–3.28 Å
Ge ×4 at 0.5000 0.2498 0.7500; neighbours 4 Ni at 2.38–2.40 Å, 4 Ce at 3.16–3.18 Å
Volume 73.6 Å³ per formula unit, formation energy -334 kJ/mol

Ce2Ni3Ge5
Space group Ibam (No. 72), 40 atoms in the conventional cell
Cell: a = 9.779 Å, b = 11.741 Å, c = 5.931 Å
Ce ×8 at 0.7631 0.8684 0.0000; neighbours 10 Ge at 2.96–3.23 Å, 7 Ni at 3.12–3.39 Å, 4 Ce at 4.07–4.28 Å
Ni ×8 at 0.6101 0.6349 0.0000; neighbours 5 Ge at 2.35–2.42 Å, 5 Ce at 3.12–3.39 Å
Ni ×4 at 0.5000 0.0000 0.7500; neighbours 6 Ge at 2.43–2.76 Å, 2 Ni at 2.97 Å, 4 Ce at 3.35 Å
Ge ×8 at 0.5000 0.7645 0.2500; neighbours 3 Ni at 2.38–2.76 Å, 2 Ge at 2.62 Å, 4 Ce at 3.16–3.21 Å
Ge ×8 at 0.3474 0.1029 0.5000; neighbours 3 Ni at 2.35–2.43 Å, 2 Ge at 2.62 Å, 4 Ce at 2.96–3.23 Å
Ge ×4 at 0.0000 0.0000 0.7500; neighbours 4 Ni at 2.42 Å, 4 Ce at 3.15 Å
Volume 170.2 Å³ per formula unit, formation energy -735 kJ/mol